Crystal structure (computed, ±1.2 kcal/mol per atom)

SmAgPb
Space group P6_3mc (No. 186), 6 atoms in the conventional cell
Cell: a = 4.757 Å, c = 7.510 Å
Sm ×2 at 0.0000 0.0000 0.5040; neighbours 6 Ag at 3.12–3.57 Å, 6 Pb at 3.19–3.47 Å, 8 Sm at 3.76–4.76 Å
Ag ×2 at 0.6667 0.3333 0.3078; neighbours 4 Pb at 2.82–3.10 Å, 6 Sm at 3.12–3.57 Å
Pb ×2 at 0.3333 0.6667 0.2213; neighbours 4 Ag at 2.82–3.10 Å, 6 Sm at 3.19–3.47 Å
Volume 73.6 Å³ per formula unit, formation energy −41 kcal/mol
Same arrangement of atoms: NdAuSn, DyAuGe, HoAgSn, CeAgPb